Relaxed crystal structures (calculated, machine-learned potential, ±1.2 kcal/mol per atom)

### IrC
Space group P-6m2 (No. 187), 2 atoms in the conventional cell
Cell: a = 3.303 Å, c = 2.791 Å
Ir ×1 at 0.6667 0.3333 0.0000; neighbours 3 C at 1.91 Å, 8 Ir at 2.79–3.30 Å
C ×1 at 0.3333 0.6667 0.0000; neighbours 3 Ir at 1.91 Å
Volume 26.4 Å³ per formula unit, formation energy 46 kcal/mol

### IrC4
Space group Ccce (No. 68), 20 atoms in the conventional cell, origin choice 2
Cell: a = 4.291 Å, b = 8.849 Å, c = 4.865 Å
Ir ×4 at 0.0000 0.7500 0.2500; neighbours 4 C at 2.19 Å, 4 Ir at 3.24 Å
C ×16 at 0.9161 0.9839 0.3736; neighbours 3 C at 1.40–1.45 Å, 1 Ir at 2.19 Å
Volume 46.2 Å³ per formula unit, formation energy 69 kcal/mol